# Relaxed crystal structures (calculated, from a machine-learned potential, ±0.7 kcal/mol per atom)

KCr2S4
Space group Pnma (No. 62), 28 atoms in the conventional cell
Cell: a = 11.271 Å, b = 3.534 Å, c = 12.918 Å
K ×4 at 0.2419 0.7500 0.3316; neighbours 9 S at 3.00–3.94 Å
Cr ×4 at 0.0659 0.7500 0.1072; neighbours 6 S at 2.35–2.49 Å
Cr ×4 at 0.0778 0.7500 0.6040; neighbours 6 S at 2.37–2.46 Å
S ×4 at 0.0208 0.2500 0.7157; neighbours 3 Cr at 2.37–2.49 Å, 2 K at 3.02–3.07 Å
S ×4 at 0.0713 0.7500 0.9253; neighbours 3 Cr at 2.35–2.38 Å, 2 K at 3.00 Å
S ×4 at 0.1098 0.2500 0.4839; neighbours 3 Cr at 2.38–2.40 Å, 2 K at 3.03 Å
S ×4 at 0.2064 0.2500 0.1331; neighbours 3 Cr at 2.40–2.46 Å, 3 K at 3.14–3.94 Å
Volume 128.6 Å³ per formula unit, formation energy -149 kcal/mol

KCr2S4
Space group Pc (No. 7), 56 atoms in the conventional cell
Cell: a = 8.002 Å, b = 11.393 Å, c = 12.186 Å, β = 92.15 °
K ×2 at 0.6373 0.6969 0.3352; neighbours 9 S at 2.98–3.84 Å
K ×2 at 0.3424 0.7942 0.8307; neighbours 10 S at 3.01–4.01 Å
K ×2 at 0.1309 0.6498 0.6427; neighbours 9 S at 2.89–3.99 Å
K ×2 at 0.8809 0.8584 0.1776; neighbours 10 S at 2.92–3.87 Å
Cr ×2 at 0.1610 0.6266 0.3025; neighbours 6 S at 2.32–2.65 Å
Cr ×2 at 0.7866 0.8632 0.8369; neighbours 5 S at 2.25–2.45 Å
Cr ×2 at 0.6650 0.6055 0.6758; neighbours 6 S at 2.35–2.58 Å
Cr ×2 at 0.3482 0.8984 0.1650; neighbours 6 S at 2.35–2.42 Å
Cr ×2 at 0.3877 0.6021 0.0677; neighbours 5 S at 2.21–2.41 Å
Cr ×2 at 0.6206 0.8974 0.5749; neighbours 5 S at 2.18–2.41 Å
Cr ×2 at 0.8840 0.5984 0.9901; neighbours 5 S at 2.34–2.50 Å
Cr ×2 at 0.1233 0.9046 0.4743; neighbours 5 S at 2.34–2.51 Å
S ×2 at 0.1860 0.7285 0.1336; neighbours 3 Cr at 2.33–2.38 Å, 2 K at 2.92–4.01 Å
S ×2 at 0.8248 0.7818 0.6623; neighbours 3 Cr at 2.33–2.39 Å, 1 K at 2.89 Å
S ×2 at 0.6788 0.6771 0.8564; neighbours 3 Cr at 2.30–2.44 Å, 1 K at 3.01 Å
S ×2 at 0.2992 0.8118 0.3409; neighbours 3 Cr at 2.41–2.43 Å, 2 K at 3.01–3.87 Å
S ×2 at 0.5400 0.7634 0.0872; neighbours 2 Cr at 2.21–2.39 Å, 3 K at 3.10–3.47 Å
S ×2 at 0.4751 0.7356 0.5833; neighbours 2 Cr at 2.18–2.38 Å, 3 K at 3.04–3.36 Å
S ×2 at 0.0004 0.7747 0.9298; neighbours 2 Cr at 2.25–2.34 Å, 3 K at 3.04–3.95 Å
S ×2 at 0.9900 0.7302 0.4173; neighbours 2 Cr at 2.32–2.35 Å, 3 K at 2.98–3.35 Å
S ×2 at 0.1717 0.4717 0.4496; neighbours 3 Cr at 2.36–2.51 Å, 3 K at 3.13–3.99 Å
S ×2 at 0.8243 0.0283 0.9625; neighbours 3 Cr at 2.33–2.51 Å, 3 K at 3.28–3.78 Å
S ×2 at 0.6247 0.5075 0.5063; neighbours 3 Cr at 2.36–2.41 Å, 1 K at 3.00 Å
S ×2 at 0.3901 0.9938 0.9917; neighbours 3 Cr at 2.41–2.43 Å, 1 K at 3.02 Å
S ×2 at 0.8962 0.5498 0.1866; neighbours 3 Cr at 2.46–2.65 Å, 3 K at 3.01–3.52 Å
S ×2 at 0.1437 0.9516 0.6615; neighbours 2 Cr at 2.34–2.37 Å, 3 K at 3.03–3.45 Å
S ×2 at 0.4054 0.5136 0.2290; neighbours 3 Cr at 2.21–2.58 Å, 3 K at 3.04–3.76 Å
S ×2 at 0.5821 0.9853 0.7349; neighbours 3 Cr at 2.22–2.45 Å, 3 K at 3.08–3.84 Å
Volume 138.8 Å³ per formula unit, formation energy -112 kcal/mol

KCr2S4
Space group I4_1md (No. 109), 28 atoms in the conventional cell
Cell: a = 8.045 Å, c = 8.925 Å
K ×4 at 0.5000 0.0000 0.4672; neighbours 8 S at 2.81–3.90 Å
Cr ×8 at 0.5000 0.7736 0.8820; neighbours 6 S at 2.37–2.55 Å
S ×8 at 0.5000 0.8395 0.1411; neighbours 3 Cr at 2.37–2.55 Å, 2 K at 2.81–3.18 Å
S ×8 at 0.3089 0.0000 0.8683; neighbours 3 Cr at 2.39–2.44 Å, 2 K at 2.83–3.90 Å
Volume 144.4 Å³ per formula unit, formation energy -123 kcal/mol

KCr2S4
Space group P-1 (No. 2), 28 atoms in the conventional cell
Cell: a = 6.441 Å, b = 8.848 Å, c = 11.153 Å, α = 110.79 °, β = 90.37 °, γ = 90.22 °
K ×2 at 0.9701 0.7610 0.6091; neighbours 9 S at 3.03–4.02 Å
K ×2 at 0.7332 0.6357 0.0050; neighbours 9 S at 3.06–3.79 Å
Cr ×2 at 0.9297 0.2568 0.7069; neighbours 4 S at 2.09–2.26 Å
Cr ×2 at 0.7033 0.1228 0.0159; neighbours 6 S at 2.27–2.46 Å
Cr ×2 at 0.5226 0.5210 0.3519; neighbours 5 S at 2.27–2.56 Å
Cr ×2 at 0.5741 0.0188 0.3623; neighbours 5 S at 2.40–2.44 Å
S ×2 at 0.8240 0.2733 0.8882; neighbours 2 Cr at 2.09–2.40 Å, 3 K at 3.06–3.79 Å
S ×2 at 0.9505 0.9030 0.9180; neighbours 1 S at 2.11 Å, 2 Cr at 2.38–2.46 Å, 2 K at 3.18–3.22 Å
S ×2 at 0.5224 0.3065 0.4287; neighbours 3 Cr at 2.34–2.41 Å, 2 K at 3.22–3.33 Å
S ×2 at 0.7208 0.7512 0.3142; neighbours 3 Cr at 2.26–2.56 Å, 2 K at 3.23–3.62 Å
S ×2 at 0.7472 0.0589 0.5667; neighbours 3 Cr at 2.22–2.44 Å, 2 K at 3.18–3.46 Å
S ×2 at 0.8324 0.4801 0.6850; neighbours 2 Cr at 2.17–2.32 Å, 3 K at 3.03–3.47 Å
S ×2 at 0.5500 0.9858 0.1389; neighbours 3 Cr at 2.31–2.41 Å, 1 K at 3.16 Å
S ×2 at 0.6598 0.3774 0.1581; neighbours 2 Cr at 2.27 Å, 3 K at 3.09–4.02 Å
Volume 148.5 Å³ per formula unit, formation energy -116 kcal/mol

KCrS2
Space group R-3m (No. 166), 12 atoms in the conventional cell
Cell: a = 3.618 Å, c = 21.117 Å
K ×3 at 0.3333 0.6667 0.1667; neighbours 6 S at 3.07 Å
Cr ×3 at 0.0000 0.0000 0.0000; neighbours 6 S at 2.44 Å
S ×6 at 0.6667 0.3333 0.0599; neighbours 3 Cr at 2.44 Å, 3 K at 3.07 Å
Volume 79.8 Å³ per formula unit, formation energy -109 kcal/mol

KCr5S8
Space group C2/m (No. 12), 28 atoms in the conventional cell
Cell: a = 17.765 Å, b = 3.452 Å, c = 8.574 Å, β = 105.02 °
K ×2 at 0.0000 0.5000 0.0000; neighbours 10 S at 3.27–3.56 Å
Cr ×4 at 0.2954 0.0000 0.1642; neighbours 6 S at 2.35–2.49 Å
Cr ×4 at 0.1576 0.5000 0.4753; neighbours 6 S at 2.35–2.50 Å
Cr ×2 at 0.5000 0.5000 0.5000; neighbours 6 S at 2.37–2.40 Å
S ×4 at 0.2620 0.5000 0.3441; neighbours 5 Cr at 2.41–2.50 Å
S ×4 at 0.3309 0.5000 0.0100; neighbours 3 Cr at 2.35 Å, 2 K at 3.48 Å
S ×4 at 0.4155 0.5000 0.6781; neighbours 3 Cr at 2.35–2.40 Å, 2 K at 3.27 Å
S ×4 at 0.0758 0.5000 0.6538; neighbours 4 Cr at 2.37–2.41 Å, 1 K at 3.56 Å
Volume 253.9 Å³ per formula unit, formation energy -333 kcal/mol